# Relaxed crystal structure (computed, ±0.7 kcal/mol per atom)

### NaPrTe2
Space group Fd-3m (No. 227), 64 atoms in the conventional cell
Cell: a = 12.757 Å
Na ×16; neighbours 6 Te at 3.22 Å, 6 Pr at 4.51 Å
Pr ×16; neighbours 6 Te at 3.16 Å, 6 Na at 4.51 Å, 6 Pr at 4.51 Å
Te ×32; neighbours 3 Pr at 3.16 Å, 3 Na at 3.22 Å
Volume 129.7 Å³ per formula unit, formation energy -144 kcal/mol